Relaxed crystal structures (calculated, ±1.2 kcal/mol per atom)

CaMnBi2
Space group P4/nmm (No. 129), 8 atoms in the conventional cell, origin choice 2
Cell: a = 4.474 Å, c = 10.975 Å
Ca ×2 at 0.2500 0.2500 0.2704
Mn ×2 at 0.7500 0.2500 0.0000
Bi ×2 at 0.7500 0.2500 0.5000
Bi ×2 at 0.2500 0.2500 0.8368
Volume 109.9 Å³ per formula unit, formation energy -43 kcal/mol

---

Li2Ba4Cd3As6
Space group Cmcm (No. 63), 60 atoms in the conventional cell
Cell: a = 4.572 Å, b = 20.263 Å, c = 17.032 Å
Ba ×8 at 0.5000 0.0164 0.3784
Ba ×8 at 0.5000 0.1735 0.9304
Li ×4 at 0.5000 0.1493 0.2500
Li ×4 at 0.5000 0.4366 0.2500
Cd ×8 at 0.0000 0.1486 0.3768
Cd ×4 at 0.5000 0.2960 0.2500
As ×8 at 0.5000 0.2191 0.3828
As ×8 at 0.5000 0.4390 0.4867
As ×4 at 0.0000 0.0678 0.2500
As ×4 at 0.0000 0.3801 0.2500
Volume 394.5 Å³ per formula unit, formation energy -344 kcal/mol

---

MoWTeSeS2
Space group P3m1 (No. 156), 12 atoms in the conventional cell
Cell: a = 3.267 Å, c = 35.129 Å
Te ×1 at 0.3333 0.6667 0.3378
Te ×1 at 0.3333 0.6667 0.2292
Mo ×1 at 0.3333 0.6667 0.0952
Mo ×1 at 0.6667 0.3333 0.6514
W ×1 at 0.3333 0.6667 0.4728
W ×1 at 0.6667 0.3333 0.2835
Se ×1 at 0.3333 0.6667 0.6989
Se ×1 at 0.3333 0.6667 0.6039
S ×1 at 0.6667 0.3333 0.0518
S ×1 at 0.6667 0.3333 0.4292
S ×1 at 0.6667 0.3333 0.1387
S ×1 at 0.6667 0.3333 0.5164
Volume 162.3 Å³ per formula unit, formation energy -85 kcal/mol


Relaxed crystal structures (±0.05 eV per atom)

CaCd2As2
Space group P-3m1 (No. 164), 5 atoms in the conventional cell
Cell: a = 4.375 Å, c = 7.138 Å
Ca ×1 at 0.0000 0.0000 0.5000
Cd ×2 at 0.3333 0.6667 0.1330
As ×2 at 0.3333 0.6667 0.7369
Volume 118.3 Å³ per formula unit, formation energy -3.49 eV per formula unit
Same arrangement of atoms: Li2NdAs2, CaZn2As2, BaCd2Sb2, YbMn2Sb2

EuHfF7
Space group P2_1 (No. 4), 18 atoms in the conventional cell
Cell: a = 6.106 Å, b = 5.774 Å, c = 8.269 Å, β = 102.65 °
Eu ×2 at 0.8442 0.8011 0.3126
Hf ×2 at 0.6876 0.7920 0.7754
F ×2 at 0.0511 0.6105 0.5240
F ×2 at 0.5551 0.0581 0.2316
F ×2 at 0.5535 0.5328 0.2434
F ×2 at 0.0636 0.5207 0.2101
F ×2 at 0.7362 0.8000 0.0213
F ×2 at 0.6401 0.7876 0.5289
F ×2 at 0.1044 0.0208 0.2091
Volume 142.2 Å³ per formula unit, formation energy -36.58 eV per formula unit

NaYCO3F2
Space group Pnma (No. 62), 32 atoms in the conventional cell
Cell: a = 6.286 Å, b = 6.930 Å, c = 9.125 Å
Na ×4 at 0.6706 0.2500 0.2177
Y ×4 at 0.0124 0.2500 0.9223
C ×4 at 0.0412 0.7500 0.4413
O ×4 at 0.3418 0.7500 0.0439
O ×4 at 0.3355 0.2500 0.0529
O ×4 at 0.6329 0.7500 0.1861
F ×8 at 0.5428 0.9392 0.6303
Volume 99.4 Å³ per formula unit, formation energy -24.12 eV per formula unit

Eu3ReO8
Space group Cmcm (No. 63), 48 atoms in the conventional cell
Cell: a = 8.224 Å, b = 11.924 Å, c = 6.165 Å
Eu ×8 at 0.7220 0.1133 0.2500
Eu ×4 at 0.0000 0.1011 0.7500
Re ×4 at 0.0000 0.3199 0.2500
O ×8 at 0.7274 0.1899 0.7500
O ×8 at 0.0000 0.3064 0.5512
O ×4 at 0.0000 0.5280 0.7500
O ×4 at 0.0000 0.1589 0.2500
O ×8 at 0.8315 0.0000 0.5000
Volume 151.1 Å³ per formula unit, formation energy -33.67 eV per formula unit

CuC3O3F3
Space group C2/c (No. 15), 80 atoms in the conventional cell
Cell: a = 13.502 Å, b = 8.657 Å, c = 10.175 Å, β = 115.34 °
Cu ×8 at 0.4520 0.8762 0.0795
C ×8 at 0.4466 0.6684 0.0819
C ×8 at 0.2739 0.1979 0.2249
C ×8 at 0.3569 0.9310 0.7377
O ×8 at 0.6455 0.0231 0.3784
O ×8 at 0.9406 0.9617 0.5859
O ×8 at 0.4194 0.0282 0.3655
F ×8 at 0.8245 0.8353 0.2499
F ×8 at 0.2335 0.1802 0.3231
F ×8 at 0.3093 0.7018 0.4053
Volume 134.4 Å³ per formula unit, formation energy -12.64 eV per formula unit

As2Te3
Space group R-3m (No. 166), 15 atoms in the conventional cell
Cell: a = 4.014 Å, c = 29.233 Å
Te ×3 at 0.0000 0.0000 0.0000
Te ×6 at 0.0000 0.0000 0.2156
As ×6 at 0.3333 0.6667 0.0630
Volume 136.0 Å³ per formula unit, formation energy 0.05 eV per formula unit
Same arrangement of atoms: Bi2Te3, Sb2Te3, Bi2Se3, Hf3N2

Al3C4P3NO13
Space group P1 (No. 1), 96 atoms in the conventional cell
Cell: a = 9.238 Å, b = 9.899 Å, c = 15.495 Å, α = 90.96 °, β = 90.93 °, γ = 92.62 °
Al: neighbours 4 O at 1.71–1.91 Å, 0 to 2 C at 2.08–2.14 Å
P: neighbours 4 O at 1.49–1.54 Å
C: neighbours 0 to 1 O at 1.14 Å, 1 C at 1.26–1.36 Å, 0 to 1 Al at 2.08–2.14 Å, 0 to 1 N at 1.23–1.26 Å
N: neighbours 2 C at 1.23–1.26 Å
O: neighbours 0 to 1 C at 1.14 Å, 0 to 1 P at 1.49–1.54 Å, 0 to 1 Al at 1.71–1.91 Å
Volume 353.8 Å³ per formula unit, formation energy -46.96 eV per formula unit

Mg6CdCrO8
Space group P4/mmm (No. 123), 16 atoms in the conventional cell
Cell: a = 4.327 Å, c = 8.515 Å
Mg ×1 at 0.5000 0.5000 0.0000
Mg ×1 at 0.5000 0.5000 0.5000
Mg ×4 at 0.0000 0.5000 0.2447
Cr ×1 at 0.0000 0.0000 0.0000
Cd ×1 at 0.0000 0.0000 0.5000
O ×2 at 0.0000 0.0000 0.2362
O ×2 at 0.5000 0.5000 0.2502
O ×2 at 0.0000 0.5000 0.0000
O ×2 at 0.0000 0.5000 0.5000
Volume 159.4 Å³ per formula unit, formation energy -42.21 eV per formula unit
Same arrangement of atoms: Mg6CuNbO8, CaMg6TiO8, CaMg6CdO8, CaMg6ZnO8